## Polymorphs of Na2SnO3 (computed, ±0.9 kcal/mol)

A) C2/m, 71.0 Å³ per formula unit, energy above the lowest 0.0 kcal/mol
   Na: 6 O at 2.27–2.48 Å
   Na: 6 O at 2.31–2.52 Å
   Na: 6 O at 2.33 Å
   Sn: 6 O at 2.08 Å
   O: 2 Sn at 2.08 Å, 4 Na at 2.31–2.52 Å
   O: 2 Sn at 2.09 Å, 4 Na at 2.27–2.43 Å

B) P6_3/mcm, 71.5 Å³ per formula unit, energy above the lowest 2.8 kcal/mol
   Na: 6 O at 2.33–2.49 Å
   Na: 6 O at 2.33 Å
   Sn: 6 O at 2.08 Å
   O: 2 Sn at 2.08 Å, 4 Na at 2.33–2.49 Å

C) C2/c, 71.1 Å³ per formula unit, energy above the lowest 0.0 kcal/mol
   Na: 6 O at 2.31–2.52 Å
   Na: 6 O at 2.27–2.49 Å
   Na: 6 O at 2.33 Å
   Sn: 6 O at 2.08 Å
   Sn: 6 O at 2.08 Å
   O: 2 Sn at 2.09 Å, 4 Na at 2.27–2.43 Å
   O: 2 Sn at 2.08 Å, 4 Na at 2.31–2.52 Å
   O: 2 Sn at 2.08 Å, 4 Na at 2.31–2.51 Å

## Crystal structures (±5 kJ/mol per atom)

NaSn3
Space group I4/mmm (No. 139), 8 atoms in the conventional cell
Cell: a = 4.598 Å, c = 9.671 Å
Na ×2 at 0.0000 0.0000 0.0000; neighbours 12 Sn at 3.25–3.34 Å
Sn ×4 at 0.0000 0.5000 0.2500; neighbours 8 Sn at 3.25–3.34 Å, 4 Na at 3.34 Å
Sn ×2 at 0.5000 0.5000 0.0000; neighbours 4 Na at 3.25 Å, 8 Sn at 3.34 Å
Volume 102.3 Å³ per formula unit, formation energy -30 kJ/mol
Same arrangement of atoms: KSr3, DyHo3, Pr3Nd, MgCd3

Na5Sn13
Space group Cmcm (No. 63), 288 atoms in the conventional cell
Cell: a = 8.886 Å, b = 19.210 Å, c = 49.862 Å
Na ×4 at 0.5000 0.4134 0.2500; neighbours 8 Sn at 3.27–3.43 Å
Na ×4 at 0.0000 0.4380 0.2500; neighbours 10 Sn at 3.18–3.30 Å
Na ×8 at 0.0000 0.4297 0.0202; neighbours 8 Sn at 3.13–3.47 Å, 1 Na at 3.37 Å
Na ×8 at 0.0000 0.0774 0.0731; neighbours 12 Sn at 3.24–3.62 Å
Na ×8 at 0.5000 0.1983 0.1413; neighbours 5 Sn at 3.22–3.39 Å, 5 Na at 3.37–3.63 Å
Na ×4 at 0.5000 0.3607 0.7500; neighbours 8 Sn at 3.15–3.40 Å, 4 Na at 4.01 Å
Na ×8 at 0.5000 0.0973 0.4151; neighbours 11 Sn at 3.24–3.77 Å, 1 Na at 3.42 Å
Na ×16 at 0.2384 0.1562 0.8772; neighbours 8 Sn at 3.26–3.59 Å, 2 Na at 3.63–4.01 Å
Na ×16 at 0.2149 0.2151 0.3145; neighbours 7 Sn at 3.20–3.51 Å, 5 Na at 3.37–4.11 Å
Na ×4 at 0.5000 0.1954 0.2500; neighbours 4 Sn at 3.30–3.41 Å, 4 Na at 4.11 Å
Sn ×8 at 0.5000 0.3982 0.0506; neighbours 4 Sn at 2.79–2.86 Å, 1 Na at 3.62 Å
Sn ×8 at 0.0000 0.4999 0.1520; neighbours 4 Sn at 2.84–2.87 Å
Sn ×8 at 0.0000 0.3582 0.0774; neighbours 3 Sn at 2.92–2.97 Å, 3 Na at 3.17–3.26 Å
Sn ×8 at 0.0000 0.0822 0.1908; neighbours 3 Sn at 2.83–2.86 Å, 3 Na at 3.15–3.20 Å
Sn ×8 at 0.0000 0.3576 0.1684; neighbours 3 Sn at 2.85 Å, 4 Na at 3.26–3.45 Å
Sn ×8 at 0.5000 0.2750 0.0804; neighbours 3 Sn at 2.79–2.85 Å, 4 Na at 3.27–3.42 Å
Sn ×8 at 0.0000 0.2640 0.0300; neighbours 3 Sn at 2.90–2.97 Å, 1 Na at 3.22 Å
Sn ×8 at 0.5000 0.3390 0.1777; neighbours 3 Sn at 2.87 Å, 5 Na at 3.25–3.50 Å
Sn ×16 at 0.2303 0.4643 0.0687; neighbours 4 Sn at 2.86–2.95 Å, 4 Na at 3.24–3.57 Å
Sn ×8 at 0.5000 0.4733 0.1526; neighbours 4 Sn at 2.83–2.87 Å, 2 Na at 3.59 Å
Sn ×16 at 0.7015 0.0819 0.0311; neighbours 3 Sn at 2.90–2.95 Å, 4 Na at 3.13–3.47 Å
Sn ×8 at 0.5000 0.0947 0.1964; neighbours 3 Sn at 2.86 Å, 4 Na at 3.30–3.47 Å
Sn ×16 at 0.8375 0.1740 0.1198; neighbours 3 Sn at 2.89–2.95 Å, 5 Na at 3.22–3.77 Å
Sn ×16 at 0.7625 0.0277 0.1212; neighbours 4 Sn at 2.83–2.90 Å, 3 Na at 3.24–3.53 Å
Sn ×16 at 0.2477 0.0275 0.2207; neighbours 4 Sn at 2.86–2.92 Å, 3 Na at 3.18–3.43 Å
Sn ×8 at 0.5000 0.4266 0.9947; neighbours 4 Sn at 2.84–2.95 Å, 1 Na at 3.38 Å
Sn ×16 at 0.2343 0.2044 0.0633; neighbours 4 Sn at 2.85–2.95 Å, 2 Na at 3.24–3.31 Å
Sn ×16 at 0.2351 0.3802 0.2063; neighbours 4 Sn at 2.85–2.92 Å, 3 Na at 3.22–3.34 Å
Sn ×8 at 0.1690 0.2851 0.2500; neighbours 3 Sn at 2.90–3.00 Å, 5 Na at 3.18–3.51 Å
Volume 532.0 Å³ per formula unit, formation energy -215 kJ/mol

Na10SrSn12
Space group I-43m (No. 217), 46 atoms in the conventional cell
Cell: a = 11.164 Å
Na ×12 at 0.5000 0.2500 0.0000; neighbours 4 Sn at 3.19 Å, 8 Na at 3.95–4.09 Å
Na ×8 at 0.1939 0.1939 0.1939; neighbours 9 Sn at 3.40–3.52 Å, 1 Sr at 3.75 Å, 6 Na at 4.09 Å
Sr ×2 at 0.5000 0.5000 0.5000; neighbours 12 Sn at 3.45 Å, 4 Na at 3.75 Å
Sn ×24 at 0.9082 0.9082 0.7198; neighbours 3 Sn at 2.90–2.97 Å, 5 Na at 3.19–3.52 Å, 1 Sr at 3.45 Å
Volume 695.7 Å³ per formula unit, formation energy -657 kJ/mol
Same arrangement of atoms: Na10CaSn12, Na10EuSn12

## NaZSnP3O12, Z = Ti, Zr and Hf, space group P3 (No. 143) (±3 kJ/mol per atom)

| compound | a (Å) | c (Å) | volume per formula unit (Å³) | Z–O distance (Å) | formation energy (kJ/mol) |
| --- | --- | --- | --- | --- | --- |
| NaTiSnP3O12 | 8.510 | 21.942 | 229.4 | 1.89 | -4539 |
| NaZrSnP3O12 | 8.712 | 22.339 | 244.7 | 2.03 | -4721 |
| NaHfSnP3O12 | 8.698 | 22.303 | 243.5 | 2.02 | -4754 |

## Polymorphs of Na3MgSnP3O12 (±7 meV/atom)

1) Cc, 242.2 Å³ per formula unit, energy above the lowest 0 meV/atom
   Na: 6 to 8 O at 2.30–3.03 Å
   Mg: 6 O at 1.96–2.14 Å
   Sn: 6 O at 1.98–2.08 Å
   P: 4 O at 1.49–1.57 Å
   O: 1 P at 1.49–1.57 Å, 0 to 1 Mg at 1.96–2.14 Å, 1 to 3 Na at 2.30–3.03 Å, 0 to 1 Sn at 1.98–2.08 Å
2) Cc, 242.1 Å³ per formula unit, energy above the lowest 1 meV/atom
   Na: 6 to 9 O at 2.27–3.05 Å
   Mg: 6 O at 1.93–2.13 Å
   Sn: 6 O at 1.98–2.08 Å
   P: 4 O at 1.48–1.58 Å
   O: 1 P at 1.48–1.58 Å, 0 to 1 Mg at 1.93–2.13 Å, 1 to 3 Na at 2.27–3.05 Å, 0 to 1 Sn at 1.98–2.08 Å

## Polymorphs of NaSn2P3O12 (±3 kcal/mol)

a) R-3, 233.1 Å³ per formula unit, energy above the lowest 0.0 kcal/mol; a = 8.501 Å, c = 22.344 Å
   Na: 6 O at 2.47–2.53 Å
   Sn: 6 O at 1.99–2.03 Å
   P: 4 O at 1.52–1.53 Å
   O: 1 P at 1.52–1.53 Å, 1 Sn at 1.99–2.03 Å, 0 to 1 Na at 2.47–2.53 Å
b) P-1, 233.8 Å³ per formula unit, energy above the lowest 10.3 kcal/mol; a = 8.420 Å, b = 8.423 Å, c = 8.920 Å, α = 62.7 °, β = 63.2 °, γ = 60.3 °
   Na: 5 O at 2.23–2.37 Å
   Sn: 6 O at 1.99–2.04 Å
   P: 4 O at 1.51–1.54 Å
   O: 1 P at 1.51–1.54 Å, 1 Sn at 1.99–2.04 Å, 0 to 1 Na at 2.23–2.37 Å
c) R-3c, 236.9 Å³ per formula unit, energy above the lowest 0.6 kcal/mol; a = 8.616 Å, c = 22.111 Å
   Na: 6 O at 2.44 Å
   Sn: 6 O at 1.99–2.02 Å
   P: 4 O at 1.52 Å
   O: 1 P at 1.52 Å, 1 Sn at 1.99–2.02 Å, 0 to 1 Na at 2.44 Å

## Polymorphs of Na6Sn2O7 (±7 meV/atom)

a) C2/c, 195.2 Å³ per formula unit, relative energy 0 meV/atom
   Na: 5 O at 2.23–2.44 Å
   Sn: 6 O at 1.97–2.83 Å
   O: 1 to 2 Sn at 1.97–2.83 Å, 4 to 5 Na at 2.23–2.44 Å

b) P2_1/c, 225.1 Å³ per formula unit, relative energy 9 meV/atom
   Na: 4 to 5 O at 2.23–2.66 Å
   Sn: 4 O at 1.93–2.03 Å
   O: 1 to 2 Sn at 1.93–2.03 Å, 2 to 4 Na at 2.23–2.66 Å

c) C2/c, 220.6 Å³ per formula unit, relative energy 29 meV/atom
   Na: 4 to 6 O at 2.23–2.64 Å
   Sn: 4 O at 1.93–2.00 Å
   O: 1 to 2 Sn at 1.93–2.00 Å, 2 to 5 Na at 2.23–2.64 Å

## Polymorphs of FeNiSn (±1.9 kJ/mol)

a) P6_3/mmc, 42.9 Å³ per formula unit, energy above the lowest 54.8 kJ/mol
   Fe: 5 Sn at 2.51–2.61 Å, 6 Ni at 2.83 Å
   Ni: 2 Ni at 2.61 Å, 6 Sn at 2.83 Å, 6 Fe at 2.83 Å
   Sn: 5 Fe at 2.51–2.61 Å, 6 Ni at 2.83 Å
b) P-6m2, 44.0 Å³ per formula unit, energy above the lowest 75.6 kJ/mol
   Fe: 3 Ni at 2.43 Å, 6 Sn at 2.82 Å, 2 Fe at 2.87 Å
   Ni: 3 Fe at 2.43 Å, 6 Sn at 2.82 Å, 2 Ni at 2.87 Å
   Sn: 6 Fe at 2.82 Å, 6 Ni at 2.82 Å, 2 Sn at 2.87 Å
c) P6_3/mmc, 42.6 Å³ per formula unit, energy above the lowest 0.0 kJ/mol
   Fe: 2 Fe at 2.63 Å, 6 Sn at 2.82 Å, 6 Ni at 2.82 Å
   Ni: 5 Sn at 2.50–2.63 Å, 6 Fe at 2.82 Å
   Sn: 5 Ni at 2.50–2.63 Å, 6 Fe at 2.82 Å

## Polymorphs of Mg6NiSn (±1.2 kcal/mol)

a) Amm2, 159.0 Å³ per formula unit, relative energy 18.2 kcal/mol; a = 4.277 Å, b = 6.140 Å, c = 12.108 Å
   Mg (0.500, 0.500, 0.558): 9 Mg at 3.01–3.25 Å, 2 Ni at 3.07 Å, 1 Sn at 3.13 Å
   Mg (0.500, 0.000, 0.327): 1 Ni at 2.89 Å, 9 Mg at 2.96–3.25 Å, 2 Sn at 3.09 Å
   Mg (0.000, 0.762, 0.444): 8 Mg at 2.86–3.22 Å, 2 Ni at 2.97 Å, 2 Sn at 3.20 Å
   Mg (0.000, 0.260, 0.181): 8 Mg at 2.86–3.20 Å, 2 Ni at 2.95 Å, 2 Sn at 2.97 Å
   Ni (0.500, 0.000, 0.565): 1 Sn at 2.84 Å, 11 Mg at 2.89–3.07 Å
   Sn (0.500, 0.500, 0.300): 1 Ni at 2.84 Å, 11 Mg at 2.97–3.20 Å

b) Amm2, 159.7 Å³ per formula unit, relative energy 23.1 kcal/mol; a = 4.846 Å, b = 6.161 Å, c = 10.696 Å
   Mg (0.000, 0.257, 0.420): 2 Ni at 2.89–3.28 Å, 8 Mg at 3.00–3.16 Å, 2 Sn at 3.05 Å
   Mg (0.000, 0.500, 0.167): 10 Mg at 2.99–3.10 Å, 2 Ni at 3.08 Å
   Mg (0.500, 0.763, 0.090): 2 Ni at 2.90 Å, 8 Mg at 2.92–3.24 Å, 2 Sn at 2.96–3.22 Å
   Mg (0.500, 0.500, 0.331): 10 Mg at 2.99–3.13 Å, 2 Sn at 3.08 Å
   Ni (0.000, 0.000, 0.152): 10 Mg at 2.89–3.28 Å, 2 Sn at 3.09 Å
   Sn (0.500, 0.000, 0.330): 10 Mg at 2.96–3.22 Å, 2 Ni at 3.09 Å

c) P4_2cm, 166.8 Å³ per formula unit, relative energy 0.0 kcal/mol; a = 9.881 Å, c = 6.833 Å
   Mg (0.741, 0.021, 0.228): 2 Ni at 2.63–2.67 Å, 9 Mg at 2.98–3.44 Å, 1 Sn at 3.12 Å
   Mg (0.535, 0.849, 0.027): 1 Ni at 2.74 Å, 2 Sn at 2.95–3.06 Å, 9 Mg at 2.98–3.49 Å
   Mg (0.000, 0.000, 0.474): 2 Ni at 2.68 Å, 10 Mg at 3.07–3.42 Å
   Mg (0.500, 0.500, 1.000): 4 Sn at 2.91–2.98 Å, 8 Mg at 3.31–3.47 Å
   Mg (0.723, 0.723, 0.334): 1 Ni at 2.54 Å, 1 Sn at 2.88 Å, 7 Mg at 3.04–3.31 Å
   Ni (0.809, 0.809, 0.007): 8 Mg at 2.54–2.74 Å, 1 Sn at 2.65 Å
   Sn (0.671, 0.671, 0.741): 1 Ni at 2.65 Å, 9 Mg at 2.88–3.12 Å